Ternary oxides from CoO and oxides of the alkali metals (computed, machine-learned potential, ±0.4 eV)

element	reaction	energy per formula unit of product (eV)
Li	5 Li2O + 4 CoO → Li10Co4O9	−0.36
Na	5 Na2O + 4 CoO → Na10Co4O9	−2.17
K	5 K2O + 4 CoO → K10Co4O9	−4.02